Relaxed crystal structures (calculated, ±1.5 kcal/mol per atom)

HoLuAl2
Space group Fm-3m (No. 225), 16 atoms in the conventional cell
Cell: a = 7.033 Å
Ho ×4; neighbours 8 Al at 3.05 Å, 6 Lu at 3.52 Å
Lu ×4; neighbours 8 Al at 3.05 Å, 6 Ho at 3.52 Å
Al ×8; neighbours 4 Ho at 3.05 Å, 4 Lu at 3.05 Å
Volume 87.0 Å³ per formula unit, formation energy -42 kcal/mol
Same arrangement of atoms: YbPmAg2, YbErHg2, NaPrTl2, FeTc2Cl

---

CaZnEuNbO6
Space group F-43m (No. 216), 40 atoms in the conventional cell
Cell: a = 7.863 Å
Ca ×4; neighbours 12 O at 2.78 Å
Eu ×4; neighbours 12 O at 2.78 Å
Nb ×4; neighbours 6 O at 1.94 Å
Zn ×4; neighbours 6 O at 1.99 Å
O ×24; neighbours 1 Nb at 1.94 Å, 1 Zn at 1.99 Å, 2 Eu at 2.78 Å, 2 Ca at 2.78 Å
Volume 121.5 Å³ per formula unit, formation energy -637 kcal/mol
Same arrangement of atoms: SrCoCePrO6, SrSmFeHfO6, BaLaMnMoO6, BaSrCeBiO6

---

Ca8Mn6Cr2O21
Space group P1 (No. 1), 37 atoms in the conventional cell
Cell: a = 7.561 Å, b = 7.571 Å, c = 7.649 Å, α = 89.62 °, β = 89.76 °, γ = 88.95 °
Ca ×1; neighbours 8 O at 2.29–2.85 Å
Ca ×1; neighbours 7 O at 2.29–2.87 Å
Ca ×1; neighbours 9 O at 2.29–3.13 Å
Ca ×1; neighbours 9 O at 2.36–3.07 Å
Ca ×1; neighbours 8 O at 2.26–2.66 Å
Ca ×1; neighbours 8 O at 2.41–2.75 Å
Ca ×1; neighbours 8 O at 2.25–2.90 Å
Ca ×1; neighbours 9 O at 2.34–2.91 Å
Mn ×1; neighbours 5 O at 1.87–2.06 Å
Mn ×1; neighbours 6 O at 1.90–2.41 Å
Mn ×1; neighbours 6 O at 1.90–2.02 Å
Mn ×1; neighbours 6 O at 1.92–2.46 Å
Mn ×1; neighbours 5 O at 1.89–1.95 Å
Mn ×1; neighbours 5 O at 1.86–1.95 Å
Cr ×1; neighbours 4 O at 1.73–1.81 Å
Cr ×1; neighbours 5 O at 1.76–2.01 Å
O ×1; neighbours 1 Cr at 1.74 Å, 1 Mn at 2.06 Å, 2 Ca at 2.37–2.40 Å
O ×1; neighbours 2 Mn at 1.90 Å, 4 Ca at 2.37–2.81 Å
O ×1; neighbours 2 Mn at 1.93 Å, 3 Ca at 2.43–2.68 Å
O ×1; neighbours 1 Cr at 1.77 Å, 1 Mn at 2.20 Å, 2 Ca at 2.25 Å
O ×1; neighbours 1 Cr at 1.76 Å, 1 Mn at 2.46 Å, 3 Ca at 2.51–2.85 Å
O ×1; neighbours 2 Mn at 1.93 Å, 4 Ca at 2.29–2.91 Å
O ×1; neighbours 2 Cr at 1.81–1.85 Å, 2 Ca at 2.29–2.46 Å
O ×1; neighbours 2 Mn at 1.92–2.01 Å, 3 Ca at 2.37–2.85 Å
O ×1; neighbours 2 Mn at 1.90–1.92 Å, 3 Ca at 2.31–2.87 Å
O ×1; neighbours 2 Mn at 1.88–2.02 Å, 4 Ca at 2.29–2.76 Å
O ×1; neighbours 2 Mn at 1.91–1.98 Å, 3 Ca at 2.41–2.68 Å
O ×1; neighbours 2 Mn at 1.91–1.95 Å, 3 Ca at 2.43–2.57 Å
O ×1; neighbours 2 Mn at 1.86–1.94 Å, 4 Ca at 2.43–2.90 Å
O ×1; neighbours 1 Cr at 1.74 Å, 1 Mn at 2.30 Å, 2 Ca at 2.45–2.46 Å
O ×1; neighbours 2 Mn at 1.87–2.02 Å, 3 Ca at 2.29–2.59 Å
O ×1; neighbours 1 Cr at 1.73 Å, 3 Ca at 2.36–2.80 Å, 1 Mn at 2.41 Å
O ×1; neighbours 2 Mn at 1.88–2.01 Å, 4 Ca at 2.47–2.80 Å
O ×1; neighbours 1 Mn at 1.90 Å, 1 Cr at 2.01 Å, 3 Ca at 2.54–2.60 Å
O ×1; neighbours 2 Mn at 1.94 Å, 4 Ca at 2.35–2.75 Å
O ×1; neighbours 1 Mn at 1.89 Å, 1 Cr at 1.97 Å, 3 Ca at 2.34–3.07 Å
O ×1; neighbours 2 Mn at 1.92 Å, 4 Ca at 2.34–3.13 Å
Volume 437.8 Å³ per formula unit, formation energy -2197 kcal/mol

---

KNbF6
Space group P4_2/mcm (No. 132), 16 atoms in the conventional cell
Cell: a = 5.221 Å, c = 9.573 Å
K ×2; neighbours 8 F at 2.58–2.99 Å
Nb ×2; neighbours 6 F at 1.89 Å
F ×8; neighbours 1 Nb at 1.89 Å, 1 K at 2.58 Å
F ×4; neighbours 1 Nb at 1.90 Å, 2 K at 2.99 Å
Volume 130.5 Å³ per formula unit, formation energy -603 kcal/mol
Same arrangement of atoms: KBiF6

---

Sr3Ca5Mn3Fe5O24
Space group P1 (No. 1), 40 atoms in the conventional cell
Cell: a = 7.537 Å, b = 7.537 Å, c = 7.539 Å, α = 90.03 °, β = 90.16 °, γ = 90.02 °
Sr ×1; neighbours 12 O at 2.47–3.03 Å
Sr ×1; neighbours 12 O at 2.45–3.03 Å
Sr ×1; neighbours 12 O at 2.45–3.04 Å
Ca ×1; neighbours 12 O at 2.38–3.10 Å
Ca ×1; neighbours 12 O at 2.37–3.10 Å
Ca ×1; neighbours 12 O at 2.34–2.99 Å
Ca ×1; neighbours 12 O at 2.37–2.98 Å
Ca ×1; neighbours 12 O at 2.41–3.04 Å
Mn ×1; neighbours 6 O at 1.87–1.93 Å
Mn ×1; neighbours 6 O at 1.88–1.93 Å
Mn ×1; neighbours 6 O at 1.88–1.92 Å
Fe ×1; neighbours 6 O at 1.86–1.91 Å
Fe ×1; neighbours 6 O at 1.92–1.96 Å
Fe ×1; neighbours 6 O at 1.89–1.92 Å
Fe ×1; neighbours 6 O at 1.86–1.93 Å
Fe ×1; neighbours 6 O at 1.89–1.93 Å
O ×1; neighbours 2 Fe at 1.90 Å, 2 Sr at 2.48–2.69 Å, 2 Ca at 2.70–2.80 Å
O ×1; neighbours 1 Mn at 1.90 Å, 1 Fe at 1.94 Å, 2 Ca at 2.38–2.79 Å, 2 Sr at 2.60–3.01 Å
O ×1; neighbours 2 Fe at 1.90 Å, 2 Ca at 2.46–2.79 Å, 2 Sr at 2.52–2.85 Å
O ×1; neighbours 2 Mn at 1.92 Å, 2 Ca at 2.37–2.50 Å, 2 Sr at 2.82–3.03 Å
O ×1; neighbours 2 Fe at 1.89–1.91 Å, 3 Ca at 2.41–2.99 Å, 1 Sr at 2.72 Å
O ×1; neighbours 1 Mn at 1.88 Å, 1 Fe at 1.92 Å, 1 Sr at 2.45 Å, 3 Ca at 2.46–2.92 Å
O ×1; neighbours 2 Fe at 1.89 Å, 3 Ca at 2.45–2.95 Å, 1 Sr at 2.89 Å
O ×1; neighbours 2 Mn at 1.90 Å, 3 Ca at 2.34–2.95 Å, 1 Sr at 2.59 Å
O ×1; neighbours 2 Fe at 1.91 Å, 3 Sr at 2.52–2.86 Å, 1 Ca at 2.65 Å
O ×1; neighbours 1 Mn at 1.91 Å, 1 Fe at 1.93 Å, 3 Sr at 2.47–2.67 Å, 1 Ca at 2.92 Å
O ×1; neighbours 2 Fe at 1.87–1.89 Å, 4 Ca at 2.45–3.04 Å
O ×1; neighbours 1 Mn at 1.87 Å, 1 Fe at 1.92 Å, 4 Ca at 2.39–3.06 Å
O ×1; neighbours 2 Fe at 1.90–1.93 Å, 3 Sr at 2.52–2.86 Å, 1 Ca at 2.67 Å
O ×1; neighbours 2 Mn at 1.92 Å, 3 Sr at 2.45–2.67 Å, 1 Ca at 2.96 Å
O ×1; neighbours 2 Fe at 1.86–1.90 Å, 4 Ca at 2.45–3.04 Å
O ×1; neighbours 2 Mn at 1.89 Å, 4 Ca at 2.37–3.10 Å
O ×1; neighbours 2 Fe at 1.86–1.94 Å, 3 Ca at 2.40–3.07 Å, 1 Sr at 2.70 Å
O ×1; neighbours 2 Fe at 1.88–1.96 Å, 2 Ca at 2.40–2.62 Å, 2 Sr at 2.66–3.02 Å
O ×1; neighbours 1 Mn at 1.89 Å, 1 Fe at 1.90 Å, 1 Sr at 2.47 Å, 3 Ca at 2.55–2.97 Å
O ×1; neighbours 1 Fe at 1.92 Å, 1 Mn at 1.92 Å, 2 Ca at 2.42–2.63 Å, 2 Sr at 2.65–3.02 Å
O ×1; neighbours 1 Fe at 1.91 Å, 1 Mn at 1.91 Å, 3 Ca at 2.38–3.10 Å, 1 Sr at 2.70 Å
O ×1; neighbours 1 Mn at 1.92 Å, 1 Fe at 1.93 Å, 2 Ca at 2.38–2.60 Å, 2 Sr at 2.67–3.04 Å
O ×1; neighbours 1 Mn at 1.88 Å, 1 Fe at 1.90 Å, 1 Sr at 2.47 Å, 3 Ca at 2.55–2.98 Å
O ×1; neighbours 1 Mn at 1.91 Å, 1 Fe at 1.92 Å, 2 Ca at 2.41–2.63 Å, 2 Sr at 2.65–3.03 Å
Volume 428.2 Å³ per formula unit, formation energy -2150 kcal/mol

---

Cr2Fe3TiP6O24
Space group P1 (No. 1), 36 atoms in the conventional cell
Cell: a = 8.296 Å, b = 8.338 Å, c = 8.418 Å, α = 61.02 °, β = 61.17 °, γ = 61.49 °
Ti ×1; neighbours 6 O at 1.84–2.04 Å
Cr ×1; neighbours 6 O at 2.09–2.27 Å
Cr ×1; neighbours 6 O at 2.02–2.06 Å
Fe ×1; neighbours 6 O at 1.89–2.08 Å
Fe ×1; neighbours 6 O at 1.90–2.18 Å
Fe ×1; neighbours 6 O at 1.90–2.13 Å
P ×1; neighbours 4 O at 1.50–1.56 Å
P ×1; neighbours 4 O at 1.50–1.56 Å
P ×1; neighbours 4 O at 1.50–1.56 Å
P ×1; neighbours 4 O at 1.50–1.55 Å
P ×1; neighbours 4 O at 1.50–1.55 Å
P ×1; neighbours 4 O at 1.50–1.56 Å
O ×1; neighbours 1 P at 1.51 Å, 1 Fe at 1.90 Å
O ×1; neighbours 1 P at 1.51 Å, 1 Fe at 1.92 Å
O ×1; neighbours 1 P at 1.52 Å, 1 Fe at 2.02 Å, 1 Cr at 2.23 Å
O ×1; neighbours 1 P at 1.51 Å, 1 Fe at 1.90 Å
O ×1; neighbours 1 P at 1.54 Å, 1 Ti at 1.84 Å
O ×1; neighbours 1 P at 1.55 Å, 1 Cr at 2.02 Å, 1 Fe at 2.10 Å
O ×1; neighbours 1 P at 1.53 Å, 1 Fe at 2.06 Å, 1 Cr at 2.09 Å
O ×1; neighbours 1 P at 1.55 Å, 1 Cr at 2.03 Å, 1 Fe at 2.18 Å
O ×1; neighbours 1 P at 1.50 Å, 1 Fe at 1.90 Å
O ×1; neighbours 1 P at 1.56 Å, 1 Cr at 2.06 Å, 1 Fe at 2.09 Å
O ×1; neighbours 1 P at 1.56 Å, 1 Ti at 2.04 Å, 1 Cr at 2.11 Å
O ×1; neighbours 1 P at 1.50 Å, 1 Fe at 1.90 Å
O ×1; neighbours 1 P at 1.54 Å, 1 Ti at 1.85 Å
O ×1; neighbours 1 P at 1.53 Å, 1 Fe at 2.08 Å, 1 Cr at 2.09 Å
O ×1; neighbours 1 P at 1.56 Å, 1 Cr at 2.05 Å, 1 Fe at 2.07 Å
O ×1; neighbours 1 P at 1.53 Å, 1 Ti at 1.86 Å
O ×1; neighbours 1 P at 1.56 Å, 1 Cr at 2.03 Å, 1 Fe at 2.13 Å
O ×1; neighbours 1 P at 1.56 Å, 1 Ti at 2.03 Å, 1 Cr at 2.11 Å
O ×1; neighbours 1 P at 1.56 Å, 1 Cr at 2.02 Å, 1 Fe at 2.07 Å
O ×1; neighbours 1 P at 1.50 Å, 1 Fe at 1.89 Å
O ×1; neighbours 1 P at 1.50 Å, 1 Fe at 1.90 Å
O ×1; neighbours 1 P at 1.54 Å, 1 Ti at 1.98 Å, 1 Cr at 2.27 Å
O ×1; neighbours 1 P at 1.50 Å, 1 Fe at 1.92 Å
O ×1; neighbours 1 P at 1.50 Å, 1 Fe at 1.90 Å
Volume 423.1 Å³ per formula unit, formation energy -1978 kcal/mol

---

Yb3Ac
Space group Fm-3m (No. 225), 16 atoms in the conventional cell
Cell: a = 8.544 Å
Ac ×4; neighbours 14 Yb at 3.70–4.27 Å
Yb ×8; neighbours 4 Ac at 3.70 Å, 10 Yb at 3.70–4.27 Å
Yb ×4; neighbours 8 Yb at 3.70 Å, 6 Ac at 4.27 Å
Volume 155.9 Å³ per formula unit, formation energy 3 kcal/mol
Same arrangement of atoms: Ba3Sr, Rb3Rh, NaHo3, Cu3Sb

---

Li3Ni2P2O8F2
Space group P2_1/c (No. 14), 68 atoms in the conventional cell
Cell: a = 6.135 Å, b = 10.476 Å, c = 12.123 Å, β = 118.21 °
Li ×4; neighbours 2 F at 1.87–2.35 Å, 3 O at 1.93–1.95 Å
Li ×4; neighbours 1 F at 1.91 Å, 4 O at 1.94–2.26 Å
Li ×4; neighbours 4 O at 1.92–2.23 Å
Ni ×2; neighbours 2 F at 1.98 Å, 4 O at 2.02–2.08 Å
Ni ×2; neighbours 4 O at 1.85–1.98 Å, 2 F at 1.99 Å
Ni ×2; neighbours 4 O at 1.87 Å, 2 F at 2.02 Å
Ni ×2; neighbours 4 O at 1.97–2.10 Å, 2 F at 1.99 Å
P ×4; neighbours 4 O at 1.50–1.57 Å
P ×4; neighbours 4 O at 1.49–1.56 Å
O ×4; neighbours 1 P at 1.57 Å, 2 Ni at 1.98–2.08 Å, 1 Li at 2.26 Å
O ×4; neighbours 1 P at 1.56 Å, 1 Ni at 1.87 Å, 1 Li at 1.93 Å
O ×4; neighbours 1 P at 1.53 Å, 2 Li at 1.95–2.23 Å, 1 Ni at 1.97 Å
O ×4; neighbours 1 P at 1.56 Å, 2 Ni at 1.89–2.10 Å
O ×4; neighbours 1 P at 1.50 Å, 2 Li at 1.94 Å
O ×4; neighbours 1 P at 1.56 Å, 1 Ni at 1.85 Å, 1 Li at 2.03 Å
O ×4; neighbours 1 P at 1.54 Å, 2 Li at 2.00–2.10 Å, 1 Ni at 2.02 Å
O ×4; neighbours 1 P at 1.49 Å, 2 Li at 1.92 Å
F ×4; neighbours 1 Li at 1.87 Å, 2 Ni at 1.98 Å
F ×4; neighbours 2 Li at 1.91–2.35 Å, 2 Ni at 1.99–2.02 Å
Volume 171.6 Å³ per formula unit, formation energy -913 kcal/mol